# Crystal structures (calculated, from a machine-learned potential, ±3 kJ/mol per atom)

Li2CoMnO4
Space group P-1 (No. 2), 16 atoms in the conventional cell
Cell: a = 2.892 Å, b = 6.357 Å, c = 7.585 Å, α = 89.25 °, β = 82.37 °, γ = 77.14 °
Li ×1 at 0.0000 0.5000 0.5000
Li ×2 at 0.5212 0.7446 0.2468
Li ×1 at 0.0000 0.0000 0.0000
Mn ×2 at 0.2299 0.8765 0.6310
Co ×2 at 0.2704 0.3737 0.1202
O ×2 at 0.4214 0.0744 0.1860
O ×2 at 0.8484 0.3347 0.9537
O ×2 at 0.3173 0.5796 0.7092
O ×2 at 0.8995 0.8219 0.4396
Volume 67.4 Å³ per formula unit, formation energy -1514 kJ/mol

Li5CoMn2O8
Space group C2/m (No. 12), 32 atoms in the conventional cell
Cell: a = 5.067 Å, b = 2.795 Å, c = 19.663 Å, β = 96.86 °
Li ×4 at 0.0987 0.0000 0.3764
Li ×4 at 0.1220 0.5000 0.8820
Li ×2 at 0.0000 0.5000 0.5000
Mn ×4 at 0.2420 0.5000 0.2420
Co ×2 at 0.0000 0.0000 0.0000
O ×4 at 0.9093 0.5000 0.2966
O ×4 at 0.7007 0.5000 0.5675
O ×4 at 0.9210 0.0000 0.8163
O ×4 at 0.1934 0.5000 0.0511
Volume 138.2 Å³ per formula unit, formation energy -2790 kJ/mol

Li9Co5Mn2O16
Space group P1 (No. 1), 32 atoms in the conventional cell
Cell: a = 4.946 Å, b = 5.602 Å, c = 10.146 Å, α = 105.91 °, β = 94.32 °, γ = 106.49 °
Li ×1 at 0.5008 0.9398 0.1371
Li ×1 at 0.4974 0.3077 0.3830
Li ×1 at 0.4898 0.6760 0.6082
Li ×1 at 0.5029 0.0649 0.8699
Li ×1 at 0.5039 0.4501 0.1364
Li ×1 at 0.5075 0.8239 0.3831
Li ×1 at 0.4982 0.1740 0.6080
Li ×1 at 0.4951 0.5584 0.8738
Li ×1 at 0.9995 0.2416 0.4938
Mn ×1 at 0.0008 0.0042 0.0029
Mn ×1 at 0.9961 0.6150 0.7423
Co ×1 at 0.0011 0.3767 0.2529
Co ×1 at 0.0019 0.7508 0.4993
Co ×1 at 0.9978 0.1243 0.7481
Co ×1 at 0.0009 0.5020 0.0005
Co ×1 at 0.0017 0.8782 0.2529
O ×1 at 0.7789 0.7280 0.0626
O ×1 at 0.7730 0.0964 0.3053
O ×1 at 0.7701 0.4875 0.5734
O ×1 at 0.7797 0.8541 0.8200
O ×1 at 0.7786 0.2266 0.0619
O ×1 at 0.7863 0.6050 0.3161
O ×1 at 0.7746 0.9675 0.5724
O ×1 at 0.7793 0.3531 0.8148
O ×1 at 0.2222 0.1483 0.1826
O ×1 at 0.2277 0.5333 0.4290
O ×1 at 0.2195 0.8966 0.6868
O ×1 at 0.2220 0.2735 0.9383
O ×1 at 0.2170 0.6450 0.1805
O ×1 at 0.2278 0.0088 0.4300
O ×1 at 0.2270 0.4097 0.6972
O ×1 at 0.2213 0.7793 0.9365
Volume 255.6 Å³ per formula unit, formation energy -5840 kJ/mol

Li5CoMn2O8
Space group Pm (No. 6), 16 atoms in the conventional cell
Cell: a = 5.099 Å, b = 2.837 Å, c = 9.589 Å, β = 99.07 °
Li ×1 at 0.7471 0.5000 0.2634
Li ×1 at 0.0089 0.0000 0.5159
Li ×1 at 0.2195 0.5000 0.7352
Li ×1 at 0.5185 0.0000 0.9958
Li ×1 at 0.5017 0.5000 0.4962
Mn ×1 at 0.0102 0.5000 0.9987
Mn ×1 at 0.2602 0.0000 0.2574
Co ×1 at 0.7031 0.0000 0.7268
O ×1 at 0.1302 0.5000 0.3571
O ×1 at 0.3769 0.0000 0.6352
O ×1 at 0.6831 0.5000 0.8864
O ×1 at 0.9083 0.0000 0.1163
O ×1 at 0.3477 0.5000 0.1312
O ×1 at 0.5813 0.0000 0.3571
O ×1 at 0.8678 0.5000 0.6304
O ×1 at 0.1354 0.0000 0.8970
Volume 137.0 Å³ per formula unit, formation energy -3080 kJ/mol

Li5CoMn2O8
Space group P1 (No. 1), 16 atoms in the conventional cell
Cell: a = 4.865 Å, b = 4.967 Å, c = 5.636 Å, α = 73.26 °, β = 89.94 °, γ = 80.68 °
Li ×1 at 0.7630 0.5108 0.6142
Li ×1 at 0.2387 0.4926 0.3799
Li ×1 at 0.7565 0.4952 0.1352
Li ×1 at 0.2416 0.5014 0.8713
Li ×1 at 0.0005 0.9999 0.4979
Mn ×1 at 0.9998 0.0002 0.0055
Mn ×1 at 0.5007 0.0005 0.7392
Co ×1 at 0.4998 0.9991 0.2520
O ×1 at 0.6052 0.2280 0.4441
O ×1 at 0.1345 0.2248 0.1796
O ×1 at 0.6344 0.2205 0.9439
O ×1 at 0.1381 0.2264 0.7071
O ×1 at 0.8602 0.7766 0.8207
O ×1 at 0.3947 0.7725 0.5614
O ×1 at 0.8669 0.7722 0.2943
O ×1 at 0.3655 0.7793 0.0539
Volume 128.6 Å³ per formula unit, formation energy -3206 kJ/mol

Li9Co5Mn2O16
Space group Cm (No. 8), 64 atoms in the conventional cell
Cell: a = 20.303 Å, b = 2.832 Å, c = 9.659 Å, β = 107.39 °
Li ×2 at 0.9360 0.5000 0.2213
Li ×2 at 0.8187 0.5000 0.5458
Li ×2 at 0.6896 0.5000 0.9342
Li ×2 at 0.8169 0.0000 0.0622
Li ×2 at 0.6930 0.0000 0.4525
Li ×2 at 0.5605 0.0000 0.7927
Li ×2 at 0.5641 0.5000 0.3378
Li ×2 at 0.9340 0.0000 0.6617
Li ×2 at 0.8817 0.0000 0.3922
Mn ×2 at 0.9949 0.0000 0.9961
Mn ×2 at 0.6236 0.0000 0.1251
Co ×2 at 0.7496 0.0000 0.7487
Co ×2 at 0.9998 0.5000 0.5023
Co ×2 at 0.8727 0.5000 0.8688
Co ×2 at 0.7640 0.5000 0.2559
Co ×2 at 0.6259 0.5000 0.6281
O ×2 at 0.5262 0.0000 0.1339
O ×2 at 0.9131 0.5000 0.5319
O ×2 at 0.7825 0.5000 0.8866
O ×2 at 0.9059 0.0000 0.0089
O ×2 at 0.7760 0.0000 0.3990
O ×2 at 0.6579 0.0000 0.7680
O ×2 at 0.6454 0.5000 0.2583
O ×2 at 0.5343 0.5000 0.6445
O ×2 at 0.8397 0.5000 0.2052
O ×2 at 0.7174 0.5000 0.6130
O ×2 at 0.5885 0.5000 0.9817
O ×2 at 0.7074 0.0000 0.0973
O ×2 at 0.5960 0.0000 0.4900
O ×2 at 0.9677 0.5000 0.8584
O ×2 at 0.9749 0.0000 0.3633
O ×2 at 0.8416 0.0000 0.7347
Volume 265.0 Å³ per formula unit, formation energy -5683 kJ/mol

Li9Co5Mn2O16
Space group P-1 (No. 2), 32 atoms in the conventional cell
Cell: a = 2.828 Å, b = 9.617 Å, c = 9.762 Å, α = 79.20 °, β = 89.21 °, γ = 88.99 °
Li ×2 at 0.0137 0.2822 0.1173
Li ×2 at 0.4920 0.7327 0.1276
Li ×2 at 0.5247 0.2638 0.3743
Li ×2 at 0.9818 0.7433 0.3763
Li ×1 at 0.5000 0.5000 0.0000
Mn ×1 at 0.0000 0.0000 0.0000
Mn ×1 at 0.0000 0.0000 0.5000
Co ×2 at 0.4819 0.0006 0.2489
Co ×2 at 0.0036 0.5032 0.2458
Co ×1 at 0.5000 0.5000 0.5000
O ×2 at 0.4906 0.1087 0.0603
O ×2 at 0.0002 0.6205 0.0761
O ×2 at 0.9739 0.1088 0.3092
O ×2 at 0.4958 0.6089 0.3157
O ×2 at 0.5489 0.1175 0.5707
O ×2 at 0.9911 0.6076 0.5629
O ×2 at 0.0078 0.1057 0.8162
O ×2 at 0.4901 0.6101 0.8033
Volume 260.8 Å³ per formula unit, formation energy -5674 kJ/mol

Li9Co5Mn2O16
Space group P2/m (No. 10), 32 atoms in the conventional cell
Cell: a = 4.876 Å, b = 2.806 Å, c = 18.835 Å, β = 94.44 °
Li ×2 at 0.8848 0.5000 0.1209
Li ×2 at 0.6277 0.5000 0.3668
Li ×2 at 0.3969 0.0000 0.1153
Li ×2 at 0.1247 0.0000 0.3679
Li ×1 at 0.5000 0.5000 0.0000
Mn ×1 at 0.0000 0.0000 0.0000
Mn ×1 at 0.5000 0.0000 0.5000
Co ×2 at 0.7570 0.0000 0.2496
Co ×2 at 0.2574 0.5000 0.2498
Co ×1 at 0.0000 0.5000 0.5000
O ×2 at 0.1769 0.5000 0.0564
O ×2 at 0.9404 0.5000 0.3055
O ×2 at 0.6856 0.5000 0.5559
O ×2 at 0.4264 0.5000 0.8030
O ×2 at 0.7180 0.0000 0.0597
O ×2 at 0.4413 0.0000 0.3057
O ×2 at 0.1842 0.0000 0.5543
O ×2 at 0.9246 0.0000 0.8024
Volume 257.0 Å³ per formula unit, formation energy -5753 kJ/mol


# Crystal structure

### Li7CoMn4O12
Space group C2/m (No. 12), 48 atoms in the conventional cell
Cell: a = 5.179 Å, b = 2.798 Å, c = 29.155 Å, β = 93.25 °
Li ×4 at 0.4948 0.0000 0.2454
Li ×4 at 0.3408 0.5000 0.0785
Li ×4 at 0.3735 0.5000 0.5823
Li ×2 at 0.5000 0.0000 0.5000
Mn ×4 at 0.3216 0.5000 0.3277
Mn ×4 at 0.1701 0.0000 0.1616
Co ×2 at 0.5000 0.0000 0.0000
O ×4 at 0.1749 0.0000 0.2886
O ×4 at 0.0276 0.5000 0.1228
O ×4 at 0.3187 0.5000 0.9661
O ×4 at 0.1864 0.0000 0.7999
O ×4 at 0.0237 0.5000 0.6361
O ×4 at 0.3171 0.5000 0.4549
Volume 210.9 Å³ per formula unit, formation energy -4476 kJ/mol